Relaxed crystal structures (computed, machine-learned potential, ±0.05 eV per atom)

Na2MnCPO7
Space group P1 (No. 1), 48 atoms in the conventional cell
Cell: a = 6.349 Å, b = 10.270 Å, c = 10.356 Å, α = 60.83 °, β = 88.39 °, γ = 87.99 °
Na ×1 at 0.0103 0.7509 0.2372
Na ×1 at 0.4814 0.7520 0.2554
Na ×1 at 0.9986 0.7728 0.7262
Na ×1 at 0.5019 0.7793 0.7413
Na ×1 at 0.9845 0.2330 0.2808
Na ×1 at 0.5075 0.2312 0.7414
Na ×1 at 0.0033 0.2402 0.7603
Na ×1 at 0.7165 0.0860 0.0915
Mn ×1 at 0.7491 0.6415 0.0684
Mn ×1 at 0.7532 0.6454 0.5633
Mn ×1 at 0.2618 0.3504 0.4296
Mn ×1 at 0.2569 0.3518 0.9376
P ×1 at 0.2493 0.5692 0.0638
P ×1 at 0.2536 0.5691 0.5622
P ×1 at 0.7558 0.4232 0.4425
P ×1 at 0.7540 0.4322 0.9325
C ×1 at 0.7508 0.9257 0.9159
C ×1 at 0.7479 0.9232 0.3954
C ×1 at 0.2490 0.0770 0.5938
C ×1 at 0.2397 0.0763 0.0955
O ×1 at 0.2411 0.9391 0.6548
O ×1 at 0.2398 0.9375 0.1544
O ×1 at 0.7361 0.8343 0.0600
O ×1 at 0.7413 0.8434 0.5413
O ×1 at 0.7554 0.8636 0.8361
O ×1 at 0.7521 0.8422 0.3307
O ×1 at 0.0543 0.6662 0.0573
O ×1 at 0.4444 0.6623 0.0449
O ×1 at 0.0591 0.6623 0.5623
O ×1 at 0.4477 0.6628 0.5404
O ×1 at 0.2400 0.5444 0.4251
O ×1 at 0.7386 0.5712 0.2992
O ×1 at 0.2408 0.5433 0.9274
O ×1 at 0.7382 0.5832 0.7928
O ×1 at 0.2529 0.4225 0.2056
O ×1 at 0.7731 0.4576 0.0675
O ×1 at 0.2665 0.4201 0.7037
O ×1 at 0.7768 0.4544 0.5757
O ×1 at 0.5614 0.3291 0.4751
O ×1 at 0.9492 0.3318 0.4419
O ×1 at 0.5647 0.3344 0.9527
O ×1 at 0.9455 0.3379 0.9297
O ×1 at 0.2428 0.1544 0.6604
O ×1 at 0.2126 0.1546 0.1590
O ×1 at 0.2659 0.1578 0.4490
O ×1 at 0.2743 0.1587 0.9498
O ×1 at 0.7585 0.0633 0.8726
O ×1 at 0.7497 0.0606 0.3280
Volume 147.3 Å³ per formula unit, formation energy -26.22 eV per formula unit

MgFe3P4O14
Space group P2_1/c (No. 14), 44 atoms in the conventional cell
Cell: a = 7.187 Å, b = 7.365 Å, c = 9.589 Å, β = 112.33 °
Mg ×2 at 0.5000 0.0000 0.0000
Fe ×4 at 0.8150 0.1331 0.4830
Fe ×2 at 0.0000 0.0000 0.0000
P ×4 at 0.4221 0.9115 0.2999
P ×4 at 0.1401 0.2025 0.3136
O ×4 at 0.2034 0.3812 0.3957
O ×4 at 0.6885 0.3885 0.3722
O ×4 at 0.3734 0.7636 0.3901
O ×4 at 0.3449 0.1000 0.3407
O ×4 at 0.6395 0.5500 0.8368
O ×4 at 0.9665 0.7902 0.8578
O ×4 at 0.0254 0.4143 0.8829
Volume 234.7 Å³ per formula unit, formation energy -52.02 eV per formula unit

NbAu4
Space group R-3m (No. 166), 15 atoms in the conventional cell
Cell: a = 2.881 Å, c = 35.301 Å
Nb ×3 at 0.3333 0.6667 0.6667
Au ×6 at 0.0000 0.0000 0.3995
Au ×6 at 0.3333 0.6667 0.4666
Volume 84.6 Å³ per formula unit, formation energy -0.07 eV per formula unit

Sr2ErRuO6
Space group P2_1/c (No. 14), 20 atoms in the conventional cell
Cell: a = 5.730 Å, b = 5.758 Å, c = 9.907 Å, β = 125.03 °
Sr ×4 at 0.7427 0.0320 0.7493
Er ×2 at 0.0000 0.0000 0.5000
Ru ×2 at 0.5000 0.0000 0.0000
O ×4 at 0.8041 0.0158 0.2344
O ×4 at 0.2671 0.2008 0.0362
O ×4 at 0.6607 0.2708 0.9625
Volume 133.8 Å³ per formula unit, formation energy -27.26 eV per formula unit